Crystal structure (calculated, from a machine-learned potential, ±0.03 eV/atom)

MgNi8Ti8O24
Space group P1 (No. 1), 41 atoms in the conventional cell
Cell: a = 5.545 Å, b = 8.935 Å, c = 8.964 Å, α = 68.81 °, β = 84.24 °, γ = 84.21 °
Mg ×1; neighbours 6 O at 1.93–2.47 Å
Ti ×1; neighbours 6 O at 1.91–2.11 Å
Ti ×1; neighbours 6 O at 1.85–2.14 Å, 1 Ti at 2.90 Å
Ti ×1; neighbours 6 O at 1.89–2.20 Å, 1 Ti at 2.63 Å
Ti ×1; neighbours 6 O at 1.84–2.19 Å
Ti ×1; neighbours 6 O at 1.83–2.16 Å
Ti ×1; neighbours 6 O at 1.89–2.05 Å, 1 Ti at 2.63 Å
Ti ×1; neighbours 6 O at 1.84–2.16 Å, 1 Ni at 2.66 Å
Ti ×1; neighbours 6 O at 1.77–2.18 Å, 1 Ti at 2.90 Å
Ni ×1; neighbours 6 O at 1.96–2.21 Å
Ni ×1; neighbours 6 O at 1.99–2.12 Å
Ni ×1; neighbours 6 O at 1.96–2.18 Å
Ni ×1; neighbours 6 O at 2.02–2.12 Å
Ni ×1; neighbours 6 O at 2.02–2.18 Å
Ni ×1; neighbours 6 O at 1.99–2.16 Å
Ni ×1; neighbours 6 O at 2.00–2.16 Å, 1 Ti at 2.66 Å
Ni ×1; neighbours 6 O at 1.98–2.16 Å
O ×1; neighbours 3 Ti at 1.91–2.09 Å, 1 Ni at 2.12 Å
O ×1; neighbours 3 Ti at 1.95–2.08 Å, 1 Ni at 2.01 Å
O ×1; neighbours 2 Ti at 1.91–1.97 Å, 2 Ni at 2.02–2.16 Å
O ×1; neighbours 2 Ti at 1.83–2.14 Å, 2 Ni at 2.02–2.18 Å
O ×1; neighbours 2 Ti at 1.89–2.06 Å, 1 Mg at 1.99 Å, 1 Ni at 2.03 Å
O ×1; neighbours 2 Ti at 1.84–2.05 Å, 2 Ni at 2.03–2.16 Å
O ×1; neighbours 3 Ni at 1.99–2.01 Å, 1 Ti at 2.10 Å, 1 Mg at 2.12 Å
O ×1; neighbours 2 Ti at 1.84–2.07 Å, 2 Ni at 2.04–2.17 Å
O ×1; neighbours 3 Ni at 1.96–2.01 Å, 1 Ti at 2.05 Å
O ×1; neighbours 2 Ti at 1.92–2.16 Å, 2 Ni at 2.04–2.10 Å, 1 Mg at 2.47 Å
O ×1; neighbours 2 Ti at 1.86–2.10 Å, 2 Ni at 2.08 Å
O ×1; neighbours 2 Ti at 1.91–2.18 Å, 2 Ni at 2.04–2.15 Å, 1 Mg at 2.22 Å
O ×1; neighbours 3 Ti at 2.05–2.11 Å, 2 Ni at 2.06–2.21 Å
O ×1; neighbours 2 Ti at 1.92–2.19 Å, 3 Ni at 2.12 Å
O ×1; neighbours 2 Ti at 1.90–2.05 Å, 2 Ni at 2.01–2.10 Å
O ×1; neighbours 2 Ti at 1.95–2.11 Å, 3 Ni at 2.08–2.18 Å
O ×1; neighbours 2 Ti at 1.85–2.09 Å, 2 Ni at 2.02–2.16 Å
O ×1; neighbours 2 Ti at 1.92–1.98 Å, 2 Ni at 1.99–2.15 Å
O ×1; neighbours 1 Ti at 1.84 Å, 1 Mg at 1.96 Å, 2 Ni at 2.01 Å
O ×1; neighbours 2 Ti at 1.89–1.98 Å, 2 Ni at 2.02–2.11 Å
O ×1; neighbours 2 Ti at 1.87–2.16 Å, 2 Ni at 2.02 Å
O ×1; neighbours 1 Ti at 1.77 Å, 1 Mg at 1.93 Å, 1 Ni at 1.98 Å
O ×1; neighbours 2 Ti at 1.84–2.11 Å, 2 Ni at 2.03–2.08 Å
O ×1; neighbours 3 Ti at 2.05–2.20 Å, 2 Ni at 2.12–2.18 Å
Volume 411.0 Å³ per formula unit, formation energy -2.431 eV/atom

* * *

Polymorphs of Mg6NiTiO8 (±2 kcal/mol)

a) P4/mmm, 152.2 Å³ per formula unit, relative energy 0.0 kcal/mol
   Mg: 6 O at 2.08–2.29 Å
   Ti: 6 O at 1.94–2.09 Å
   Ni: 4 O at 2.09 Å
   O: 0 to 2 Ti at 1.94–2.09 Å, 4 to 6 Mg at 2.08–2.29 Å, 0 to 2 Ni at 2.09 Å

b) P4/mmm, 149.3 Å³ per formula unit, relative energy 2.9 kcal/mol
   Mg: 6 O at 2.08–2.13 Å
   Ti: 6 O at 2.10–2.15 Å
   Ni: 6 O at 2.10–2.16 Å
   O: 2 to 6 Mg at 2.08–2.13 Å, 0 to 2 Ni at 2.10–2.16 Å, 0 to 2 Ti at 2.10–2.15 Å

* * *

Polymorphs of Mg14TiNi

A) Pm, 337.7 Å³ per formula unit, relative energy 0.0 kcal/mol; a = 6.211 Å, b = 9.917 Å, c = 6.237 Å, β = 118.5 °
   Mg: 8 to 12 Mg at 2.90–3.37 Å, 0 to 2 Ti at 2.89–3.25 Å, 0 to 1 Ni at 2.85–3.07 Å
   Ti: 1 Ni at 2.49 Å, 10 Mg at 2.89–3.25 Å
   Ni: 1 Ti at 2.49 Å, 8 Mg at 2.85–3.07 Å
B) P-6m2, 333.7 Å³ per formula unit, relative energy 4.5 kcal/mol; a = 6.245 Å, c = 9.880 Å
   Mg: 10 to 12 Mg at 2.96–3.28 Å, 0 to 2 Ni at 2.94–3.12 Å, 0 to 2 Ti at 3.07–3.12 Å
   Ti: 12 Mg at 3.07–3.12 Å
   Ni: 12 Mg at 2.94–3.12 Å

* * *

Ti2ANi, A = Mn, Tc and Re, space group Fm-3m (No. 225) (±1.2 kcal/mol per atom)

compound,a (Å),A–Ti distance (Å),energy of formation (kcal/mol)
Ti2MnNi,5.984,2.59,-27
Ti2TcNi,6.091,2.64,-43
Ti2ReNi,6.110,2.65,-34

* * *

Crystal structure (±0.03 eV per atom)

Ni3Fe2TiP6O24
Space group R3 (No. 146), 108 atoms in the conventional cell
Cell: a = 8.463 Å, c = 19.842 Å
Ti ×3 at 0.6667 0.3333 0.4795; neighbours 6 O at 1.83–2.03 Å
Fe ×3 at 0.6667 0.3333 0.3308; neighbours 6 O at 1.99–2.09 Å
Fe ×3 at 0.6667 0.3333 0.8377; neighbours 6 O at 1.99–2.10 Å
Ni ×3 at 0.6667 0.3333 0.1880; neighbours 6 O at 1.96–2.10 Å
Ni ×3 at 0.6667 0.3333 0.9751; neighbours 6 O at 1.94–2.11 Å
Ni ×3 at 0.6667 0.3333 0.6947; neighbours 6 O at 1.87 Å
P ×9 at 0.7018 0.0001 0.7461; neighbours 4 O at 1.48–1.61 Å
P ×9 at 0.3299 0.9569 0.9201; neighbours 4 O at 1.51–1.54 Å
O ×9 at 0.6719 0.1264 0.0153; neighbours 1 P at 1.48 Å, 1 Ni at 1.94 Å
O ×9 at 0.1704 0.9923 0.9301; neighbours 1 P at 1.53 Å, 1 Fe at 1.99 Å, 1 Ni at 2.10 Å
O ×9 at 0.6336 0.5020 0.5252; neighbours 1 P at 1.53 Å, 1 Ti at 1.83 Å
O ×9 at 0.5026 0.1388 0.9019; neighbours 1 P at 1.54 Å, 1 Fe at 1.99 Å, 1 Ni at 2.11 Å
O ×9 at 0.7929 0.0000 0.8103; neighbours 1 P at 1.49 Å, 1 Ni at 1.96 Å
O ×9 at 0.4976 0.8425 0.7407; neighbours 1 P at 1.57 Å, 1 Ti at 2.03 Å, 1 Fe at 2.09 Å
O ×9 at 0.6848 0.1791 0.7580; neighbours 1 P at 1.61 Å, 1 Ni at 1.87 Å, 1 Fe at 2.10 Å
O ×9 at 0.4705 0.1413 0.6501; neighbours 1 P at 1.51 Å, 1 Ni at 1.87 Å
Volume 410.2 Å³ per formula unit, formation energy -76.15 eV per formula unit
Same arrangement of atoms: Co2CrV3P6O24, Li2Co3TiP6O24, Ni3Sn2VP6O24, Ni3Fe2WP6O24

* * *

Polymorphs of Ti2CoNi (±0.6 kcal/mol)

a) P4/mmm, 53.7 Å³ per formula unit, energy above the lowest 0.0 kcal/mol; a = 2.988 Å, c = 6.012 Å
   Ti: 4 Co at 2.59 Å, 4 Ni at 2.60 Å, 6 Ti at 2.98–3.03 Å
   Co: 8 Ti at 2.59 Å, 4 Co at 2.99 Å, 2 Ni at 3.01 Å
   Ni: 8 Ti at 2.60 Å, 4 Ni at 2.99 Å, 2 Co at 3.01 Å

b) Imm2, 54.5 Å³ per formula unit, energy above the lowest 7.3 kcal/mol; a = 7.730 Å, b = 7.743 Å, c = 10.936 Å
   Ti: 2 to 4 Ni at 2.55–2.73 Å, 2 to 4 Co at 2.54–2.77 Å, 8 Ti at 2.84–3.07 Å
   Co: 1 to 4 Co at 2.38–2.63 Å, 2 to 5 Ni at 2.38–2.65 Å, 6 Ti at 2.54–2.77 Å
   Ni: 3 to 5 Co at 2.38–2.65 Å, 6 Ti at 2.55–2.73 Å, 1 to 3 Ni at 2.66–2.69 Å